# Lowest-energy products of mixtures of solids, 0 K (computed, from a machine-learned potential)

NaBr + RbBr: no products of lower energy found

Co2S3 + 2 Ce ⟶ 2 Co + Ce2S3
Formation energies (eV): Co2S3 -2.587; Ce 0.000; Co 0.000; Ce2S3 -12.323.
ΔE = 2×(0.000) + 1×(-12.323) − 1×(-2.587) − 2×(0.000) ≈ -9.74 ± 0.2 eV

PbF4 + SnF4: no products of lower energy found

IrF3 + Pd: no products of lower energy found

2 Rh2O3 + 3 Os ⟶ 4 Rh + 3 OsO2
Formation energies (eV): Rh2O3 -4.28; Os 0.00; Rh 0.00; OsO2 -2.95.
ΔE = 4×(0.00) + 3×(-2.95) − 2×(-4.28) − 3×(0.00) = -0.29 ± 0.3 eV

HgSe + Al2Se3 ⟶ HgAl2Se4
Formation energies (eV): HgSe -0.55; Al2Se3 -5.27; HgAl2Se4 -6.10.
ΔE = 1×(-6.10) − 1×(-0.55) − 1×(-5.27) = -0.28 ± 0.2 eV


# NaBrO3 polymorphs (±3 kJ/mol)

1) P2_12_12_1, 99.6 Å³ per formula unit, relative energy 81.9 kJ/mol; a = 5.852 Å, b = 8.194 Å, c = 8.310 Å
   Na: 3 O at 2.22–2.74 Å
   Br: 1 O at 1.81 Å
   O: 0 to 1 Br at 1.81 Å, 0 to 2 Na at 2.22–2.74 Å, 0 to 1 O at 1.21 Å

2) P1, 106.4 Å³ per formula unit, relative energy 143.7 kJ/mol; a = 7.627 Å, b = 7.728 Å, c = 8.051 Å, α = 84.7 °, β = 88.4 °, γ = 64.3 °
   Na: 2 to 5 O at 2.28–2.84 Å, 1 to 2 Br at 2.74–2.89 Å
   Br: 0 to 3 Na at 2.74–2.89 Å, 0 to 1 O at 1.73–1.82 Å
   O: 0 to 2 O at 1.21–1.44 Å, 0 to 1 Br at 1.73–1.82 Å, 0 to 3 Na at 2.28–2.84 Å

3) P2_13, 82.9 Å³ per formula unit, relative energy 29.2 kJ/mol; a = 6.920 Å
   Na: 6 O at 2.41–2.44 Å
   Br: 3 O at 1.65 Å
   O: 1 Br at 1.65 Å, 2 Na at 2.41–2.44 Å

4) P2_13, 73.0 Å³ per formula unit, relative energy 0.0 kJ/mol; a = 6.636 Å
   Na: 6 O at 2.38–2.48 Å
   Br: 3 O at 1.65 Å
   O: 1 Br at 1.65 Å, 2 Na at 2.38–2.48 Å